Relaxed crystal structures (calculated, from a machine-learned potential, ±1.2 kcal/mol per atom)

### K6OsN4
Space group P-1 (No. 2), 22 atoms in the conventional cell
Cell: a = 8.794 Å, b = 9.831 Å, c = 10.072 Å, α = 103.93 °, β = 107.89 °, γ = 112.45 °
K ×2 at 0.9198 0.8451 0.2925; neighbours 4 N at 2.70–3.56 Å
K ×2 at 0.6521 0.3182 0.7480; neighbours 3 N at 2.76–3.02 Å
K ×2 at 0.3256 0.9234 0.5920; neighbours 4 N at 2.65–2.90 Å
K ×2 at 0.5011 0.3401 0.1846; neighbours 2 N at 2.76–2.80 Å
K ×2 at 0.1687 0.3977 0.4266; neighbours 3 N at 2.71–2.91 Å
K ×2 at 0.1207 0.8811 0.0082; neighbours 3 N at 2.74–2.80 Å
Os ×2 at 0.3253 0.1449 0.3778; neighbours 4 N at 1.79 Å
N ×2 at 0.2979 0.9461 0.3125; neighbours 1 Os at 1.80 Å, 5 K at 2.76–3.01 Å
N ×2 at 0.5619 0.2913 0.4502; neighbours 1 Os at 1.79 Å, 4 K at 2.65–2.77 Å
N ×2 at 0.2534 0.1703 0.5274; neighbours 1 Os at 1.81 Å, 5 K at 2.70–3.06 Å
N ×2 at 0.1893 0.1676 0.2187; neighbours 1 Os at 1.80 Å, 5 K at 2.74–3.56 Å
Volume 349.8 Å³ per formula unit, formation energy 6 kcal/mol

---

### Sr2DySeO6
Space group Fm-3m (No. 225), 40 atoms in the conventional cell
Cell: a = 8.162 Å
Sr ×8 at 0.2500 0.7500 0.2500; neighbours 12 O at 2.89 Å
Dy ×4 at 0.5000 0.0000 0.0000; neighbours 6 O at 2.17 Å
Se ×4 at 0.0000 0.0000 0.0000; neighbours 6 O at 1.91 Å
O ×24 at 0.2664 0.0000 0.5000; neighbours 1 Se at 1.91 Å, 1 Dy at 2.17 Å, 4 Sr at 2.89 Å
Volume 136.0 Å³ per formula unit, formation energy -573 kcal/mol
Same arrangement of atoms: Cs2TlYCl6, Rb2LiSbCl6, Rb2LiPrF6, Sr2NbSbO6

---

### CaLaFeWO6
Space group Pc (No. 7), 20 atoms in the conventional cell
Cell: a = 5.513 Å, b = 5.704 Å, c = 9.514 Å, β = 125.27 °
Ca ×2 at 0.7378 0.3097 0.2499; neighbours 8 O at 2.35–2.73 Å
La ×2 at 0.2613 0.8043 0.2518; neighbours 10 O at 2.38–3.34 Å
Fe ×2 at 0.0001 0.7495 0.5011; neighbours 6 O at 2.03–2.18 Å
W ×2 at 0.4985 0.2530 0.4987; neighbours 6 O at 1.92–2.00 Å
O ×2 at 0.1579 0.7727 0.7527; neighbours 1 W at 1.99 Å, 1 Fe at 2.03 Å, 1 Ca at 2.35 Å, 2 La at 2.48–3.34 Å
O ×2 at 0.7436 0.9331 0.9563; neighbours 1 W at 1.93 Å, 1 Fe at 2.18 Å, 1 Ca at 2.39 Å, 2 La at 2.67–2.71 Å
O ×2 at 0.3624 0.9614 0.5508; neighbours 1 W at 2.00 Å, 1 Fe at 2.14 Å, 1 Ca at 2.40 Å, 2 La at 2.64–2.72 Å
O ×2 at 0.8332 0.2797 0.7466; neighbours 1 W at 1.99 Å, 1 Fe at 2.04 Å, 2 La at 2.38–3.22 Å, 1 Ca at 2.40 Å
O ×2 at 0.2585 0.4420 0.5410; neighbours 1 W at 1.92 Å, 1 Fe at 2.15 Å, 1 La at 2.44 Å, 2 Ca at 2.62–2.70 Å
O ×2 at 0.6464 0.4630 0.9509; neighbours 1 W at 1.98 Å, 1 Fe at 2.10 Å, 1 La at 2.40 Å, 2 Ca at 2.59–2.73 Å
Volume 122.1 Å³ per formula unit, formation energy -628 kcal/mol

---

### Na6Sn2Se7
Space group C2/c (No. 15), 60 atoms in the conventional cell
Cell: a = 9.619 Å, b = 11.129 Å, c = 15.886 Å, β = 105.05 °
Na ×4 at 0.5000 0.0723 0.7500; neighbours 4 Se at 2.86–2.91 Å
Na ×8 at 0.6070 0.3564 0.0736; neighbours 6 Se at 2.97–3.41 Å
Na ×8 at 0.2738 0.7709 0.6388; neighbours 6 Se at 2.99–3.46 Å
Na ×4 at 0.5000 0.0000 0.5000; neighbours 6 Se at 2.91–3.17 Å
Sn ×8 at 0.1597 0.9127 0.8645; neighbours 4 Se at 2.48–2.55 Å
Se ×8 at 0.5426 0.2264 0.8982; neighbours 1 Sn at 2.48 Å, 5 Na at 2.86–3.41 Å
Se ×4 at 0.5000 0.5482 0.7500; neighbours 2 Sn at 2.55 Å, 4 Na at 3.40–3.46 Å
Se ×8 at 0.3835 0.1351 0.3201; neighbours 1 Sn at 2.49 Å, 5 Na at 2.91–3.36 Å
Se ×8 at 0.2016 0.0672 0.9835; neighbours 1 Sn at 2.51 Å, 5 Na at 2.91–3.03 Å
Volume 410.5 Å³ per formula unit, formation energy -355 kcal/mol

---

### Sr3Ca
Space group Fm-3m (No. 225), 16 atoms in the conventional cell
Cell: a = 9.324 Å
Sr ×8 at 0.7500 0.7500 0.2500; neighbours 10 Sr at 4.04–4.66 Å, 4 Ca at 4.04 Å
Sr ×4 at 0.0000 0.0000 0.5000; neighbours 8 Sr at 4.04 Å
Ca ×4 at 0.5000 0.5000 0.0000; neighbours 8 Sr at 4.04 Å
Volume 202.6 Å³ per formula unit, formation energy 2 kcal/mol
Same arrangement of atoms: K3Cr, K3Tc, Rb3Mn, Rb3Nd

---

### Rb3Bi2
Space group C2/c (No. 15), 20 atoms in the conventional cell
Cell: a = 9.625 Å, b = 9.925 Å, c = 9.657 Å, β = 105.58 °
Rb ×8 at 0.2099 0.4492 0.9855; neighbours 6 Bi at 3.69–4.05 Å, 9 Rb at 3.84–5.21 Å
Rb ×4 at 0.0000 0.8421 0.7500; neighbours 6 Bi at 3.82–4.03 Å, 8 Rb at 3.84–4.69 Å
Bi ×8 at 0.1015 0.2189 0.6559; neighbours 1 Bi at 3.01 Å, 9 Rb at 3.69–4.05 Å
Volume 222.2 Å³ per formula unit, formation energy -51 kcal/mol

---

### NiFeMo3N
Space group P2_13 (No. 198), 24 atoms in the conventional cell
Cell: a = 6.651 Å
Fe ×4 at 0.6781 0.3219 0.8219; neighbours 3 Ni at 2.47 Å, 9 Mo at 2.70–2.85 Å
Ni ×4 at 0.0660 0.9340 0.4340; neighbours 3 Fe at 2.47 Å, 9 Mo at 2.75–2.81 Å
Mo ×12 at 0.2983 0.4545 0.8727; neighbours 2 N at 2.08 Å, 3 Fe at 2.70–2.85 Å, 3 Ni at 2.75–2.81 Å, 6 Mo at 2.79 Å
N ×4 at 0.3756 0.6244 0.1244; neighbours 6 Mo at 2.08 Å
Volume 73.5 Å³ per formula unit, formation energy -28 kcal/mol
Same arrangement of atoms: FePtMo3N

---

### PrNi2P2
Space group I4/mmm (No. 139), 10 atoms in the conventional cell
Cell: a = 3.944 Å, c = 9.433 Å
Pr ×2 at 0.5000 0.5000 0.5000; neighbours 10 P at 3.03–3.53 Å, 8 Ni at 3.07 Å, 4 Pr at 3.94 Å
Ni ×4 at 0.5000 0.0000 0.2500; neighbours 4 P at 2.29 Å, 4 Ni at 2.79 Å, 4 Pr at 3.07 Å
P ×4 at 0.0000 0.0000 0.3740; neighbours 4 Ni at 2.29 Å, 1 P at 2.38 Å, 5 Pr at 3.03–3.53 Å
Volume 73.4 Å³ per formula unit, formation energy -125 kcal/mol
Same arrangement of atoms: NpCo2Ge2, SrAu2Ge2, GdNi2Si2, DyIr2Si2